## Relaxed crystal structure (calculated, ±0.03 eV per atom)

### Ba3CaIr2O9
Space group P-3m1 (No. 164), 15 atoms in the conventional cell
Cell: a = 5.797 Å, c = 7.130 Å
Ba ×2 at 0.3333 0.6667 0.6657; neighbours 12 O at 2.90–2.95 Å
Ba ×1 at 0.0000 0.0000 0.0000; neighbours 12 O at 2.87–2.90 Å
Ca ×1 at 0.0000 0.0000 0.5000; neighbours 6 O at 2.23 Å
Ir ×2 at 0.3333 0.6667 0.1585; neighbours 6 O at 1.91–2.02 Å
O ×6 at 0.8215 0.1785 0.6858; neighbours 1 Ir at 1.91 Å, 1 Ca at 2.23 Å, 4 Ba at 2.87–2.95 Å
O ×3 at 0.5000 0.0000 0.0000; neighbours 2 Ir at 2.02 Å, 4 Ba at 2.90 Å
Volume 207.5 Å³ per formula unit, formation energy -32.73 eV per formula unit
Same arrangement of atoms: Ba3CdNb2O9, Ba3MnNb2O9, Ba3CaTa2O9, Ba3CaRu2O9